# AlCl3O6 polymorphs (calculated, ±1.5 kcal/mol)

1) R-3c, 150.9 Å³ per formula unit, relative energy 14.3 kcal/mol
   Al: 6 O at 1.89 Å
   Cl: 2 O at 1.57 Å
   O: 1 Cl at 1.57 Å, 1 Al at 1.89 Å
2) P1, 213.7 Å³ per formula unit, relative energy 0.0 kcal/mol
   Al: 4 O at 1.82–1.84 Å, 1 Cl at 2.07 Å
   Cl: 0 to 1 Cl at 1.99 Å, 0 to 1 Al at 2.07 Å
   O: 0 to 1 O at 1.21 Å, 0 to 2 Al at 1.82–1.84 Å

---

# AlCr2O4 polymorphs (±7 meV/atom)

A) P1, 69.0 Å³ per formula unit, energy above the lowest 363 meV/atom
   Al: 6 O at 1.89–2.05 Å
   Cr: 4 O at 1.82–2.03 Å, 1 Cr at 2.40–2.56 Å
   O: 1 to 2 Al at 1.89–2.05 Å, 2 Cr at 1.82–2.03 Å

B) C2, 68.0 Å³ per formula unit, energy above the lowest 359 meV/atom
   Al: 6 O at 1.88–2.04 Å
   Cr: 4 O at 1.83–2.03 Å, 1 Cr at 2.00–2.52 Å
   O: 1 to 2 Al at 1.88–2.04 Å, 2 Cr at 1.83–2.03 Å

C) Fd-3m, 68.1 Å³ per formula unit, energy above the lowest 0 meV/atom
   Al: 4 O at 1.78 Å
   Cr: 6 O at 2.03 Å
   O: 1 Al at 1.78 Å, 3 Cr at 2.03 Å

---

# AlCrO3 polymorphs

a) Pna2_1, 43.8 Å³ per formula unit, relative energy 0 meV/atom; a = 5.055 Å, b = 4.906 Å, c = 7.059 Å
   Al (0.977, 1.000, 0.294): 6 O at 1.85–1.98 Å
   Cr (0.543, 0.001, 0.508): 6 O at 1.93–2.06 Å
   O (0.417, 0.630, 0.556): 2 Al at 1.87–1.98 Å, 2 Cr at 1.96–2.03 Å
   O (0.258, 0.200, 0.390): 2 Al at 1.85–1.97 Å, 2 Cr at 1.93–2.01 Å
   O (0.375, 0.152, 0.752): 2 Al at 1.88–1.95 Å, 2 Cr at 2.00–2.06 Å
b) Amm2, 53.0 Å³ per formula unit, relative energy 23 meV/atom; a = 3.039 Å, b = 3.811 Å, c = 9.153 Å
   Al (0.000, 0.000, 0.626): 5 O at 1.74–1.93 Å
   Cr (0.500, 0.500, 0.451): 6 O at 1.96–2.00 Å
   O (0.500, 0.000, 0.514): 2 Al at 1.83 Å, 2 Cr at 1.99 Å
   O (0.000, 0.500, 0.315): 1 Al at 1.74 Å, 2 Cr at 1.96 Å
   O (0.000, 0.500, 0.594): 2 Al at 1.93 Å, 2 Cr at 2.00 Å
c) P6_3/mmc, 48.2 Å³ per formula unit, relative energy 269 meV/atom; a = 3.094 Å, c = 11.628 Å
   Al (0.000, 0.000, 0.000): 6 O at 2.00 Å
   Cr (0.333, 0.667, 0.250): 5 O at 1.79–2.00 Å
   O (0.667, 0.333, 0.922): 1 Cr at 2.00 Å, 3 Al at 2.00 Å
   O (0.000, 0.000, 0.750): 3 Cr at 1.79 Å
d) Cmcm, 46.9 Å³ per formula unit, relative energy 241 meV/atom; a = 9.135 Å, b = 5.283 Å, c = 11.673 Å
   Al (0.500, 0.000, 0.500): 6 O at 1.92–2.02 Å
   Al (0.832, 0.000, 0.000): 6 O at 1.92–2.03 Å
   Cr (0.500, 0.706, 0.750): 5 O at 1.78–2.04 Å
   Cr (0.687, 0.853, 0.250): 5 O at 1.79–1.99 Å
   O (0.500, 0.955, 0.250): 3 Cr at 1.79 Å
   O (0.856, 0.977, 0.750): 3 Cr at 1.78 Å
   O (0.327, 0.840, 0.080): 3 Al at 1.92–2.03 Å, 1 Cr at 1.99 Å
   O (0.500, 0.322, 0.076): 3 Al at 1.92–2.00 Å, 1 Cr at 2.04 Å

---

# AlCrW2O8 polymorphs (±8 kJ/mol)

a) P-1, 120.1 Å³ per formula unit, relative energy 0.0 kJ/mol; a = 4.890 Å, b = 5.429 Å, c = 9.061 Å, α = 88.4 °, β = 87.8 °, γ = 88.4 °
   Al: 6 O at 1.85–1.98 Å
   Cr: 6 O at 1.94–2.00 Å
   W: 6 O at 1.85–2.12 Å, 1 W at 2.63 Å
   O: 1 to 2 W at 1.85–2.12 Å, 0 to 1 Al at 1.85–1.98 Å, 0 to 1 Cr at 1.94–2.00 Å

b) P1, 151.9 Å³ per formula unit, relative energy 207.9 kJ/mol; a = 4.874 Å, b = 5.626 Å, c = 6.436 Å, α = 65.0 °, β = 85.5 °, γ = 72.0 °
   Al: 4 O at 1.76–1.80 Å
   Cr: 6 O at 1.96–2.49 Å
   W: 6 O at 1.76–2.18 Å
   O: 0 to 1 Al at 1.76–1.80 Å, 1 to 2 W at 1.76–2.18 Å, 0 to 1 Cr at 1.96–2.49 Å

c) P2/c, 120.4 Å³ per formula unit, relative energy 8.3 kJ/mol; a = 4.900 Å, b = 5.418 Å, c = 10.104 Å, β = 116.2 °
   Al: 6 O at 1.85–1.93 Å
   Cr: 6 O at 1.93–2.03 Å
   W: 6 O at 1.87–2.12 Å, 1 W at 2.66 Å
   O: 1 to 2 W at 1.87–2.12 Å, 0 to 1 Al at 1.85–1.93 Å, 0 to 1 Cr at 1.93–2.03 Å